# Relaxed crystal structure (calculated, machine-learned potential, ±0.05 eV/atom)

### CoAl2Zr6H10
Space group P-62c (No. 190), 38 atoms in the conventional cell
Cell: a = 8.016 Å, c = 7.115 Å
Zr ×6 at 0.7393 0.0000 0.0000; neighbours 7 H at 2.07–2.17 Å
Zr ×6 at 0.0470 0.4231 0.2500; neighbours 5 H at 2.04–2.11 Å
Al ×4 at 0.6667 0.3333 0.0522; neighbours 1 Al at 2.82 Å
Co ×2 at 0.0000 0.0000 0.2500; neighbours 5 H at 1.65–1.78 Å
H ×2 at 0.0000 0.0000 0.0000; neighbours 2 Co at 1.78 Å, 3 Zr at 2.09 Å
H ×6 at 0.2793 0.0000 0.0000; neighbours 4 Zr at 2.05–2.17 Å
H ×6 at 0.2933 0.4081 0.2500; neighbours 4 Zr at 2.04–2.08 Å
H ×6 at 0.2381 0.1184 0.2500; neighbours 1 Co at 1.65 Å, 3 Zr at 2.07–2.11 Å
Volume 198.0 Å³ per formula unit, formation energy -0.473 eV/atom
Same arrangement of atoms: Ga2FeZr6H10, NiAl2Zr6H10, CoGa2Zr6H10, Al2FeZr6H10